## Crystal structures (computed, ±0.05 eV per atom)

CuBi2Se4O12
Space group P2_1/c (No. 14), 38 atoms in the conventional cell
Cell: a = 4.419 Å, b = 15.813 Å, c = 8.046 Å, β = 94.86 °
Cu ×2 at 0.5000 0.0000 0.0000
Bi ×4 at 0.0030 0.7261 0.5323
Se ×4 at 0.9532 0.5688 0.2484
Se ×4 at 0.5219 0.8720 0.3669
O ×4 at 0.0409 0.8246 0.7518
O ×4 at 0.9015 0.6506 0.8774
O ×4 at 0.4439 0.7224 0.9641
O ×4 at 0.5801 0.1440 0.8359
O ×4 at 0.2966 0.5238 0.2775
O ×4 at 0.1659 0.4301 0.5576
Volume 280.1 Å³ per formula unit, formation energy -19.49 eV per formula unit

Nb2Pd
Space group Fmmm (No. 69), 12 atoms in the conventional cell
Cell: a = 3.589 Å, b = 4.268 Å, c = 12.947 Å
Nb ×8 at 0.5000 0.0000 0.8376
Pd ×4 at 0.5000 0.0000 0.5000
Volume 49.6 Å³ per formula unit, formation energy -0.77 eV per formula unit

---

## Crystal structure (±0.05 eV/atom)

DyMnSi
Space group Pnma (No. 62), 12 atoms in the conventional cell
Cell: a = 6.971 Å, b = 4.066 Å, c = 7.945 Å
Dy ×4; neighbours 5 Si at 2.94–2.96 Å, 6 Mn at 3.11–3.28 Å, 6 Dy at 3.52–4.07 Å
Mn ×4; neighbours 4 Si at 2.55–2.73 Å, 2 Mn at 2.95 Å, 6 Dy at 3.11–3.28 Å
Si ×4; neighbours 4 Mn at 2.55–2.73 Å, 5 Dy at 2.94–2.96 Å
Volume 56.3 Å³ per formula unit, formation energy −0.615 eV/atom